# Crystal structures (computed, ±0.05 eV per atom)

### V11Ge8
Space group Pnma (No. 62), 76 atoms in the conventional cell
Cell: a = 13.340 Å, b = 4.983 Å, c = 16.051 Å
V ×8 at 0.3635 0.4932 0.6749
V ×8 at 0.0591 0.4999 0.6219
V ×4 at 0.0659 0.7500 0.8065
V ×4 at 0.3701 0.7500 0.9580
V ×4 at 0.1362 0.7500 0.3423
V ×4 at 0.2515 0.7500 0.5302
V ×4 at 0.4596 0.7500 0.4074
V ×4 at 0.1196 0.7500 0.0089
V ×4 at 0.3056 0.7500 0.2517
Ge ×8 at 0.2119 0.5051 0.8887
Ge ×4 at 0.2039 0.7500 0.6964
Ge ×4 at 0.4139 0.7500 0.8039
Ge ×4 at 0.0569 0.7500 0.4841
Ge ×4 at 0.4500 0.7500 0.5624
Ge ×4 at 0.2755 0.7500 0.0946
Ge ×4 at 0.4915 0.7500 0.2560
Volume 266.8 Å³ per formula unit, formation energy -7.53 eV per formula unit

### ZrV9Ge6
Space group I-42m (No. 121), 32 atoms in the conventional cell
Cell: a = 9.694 Å, c = 4.912 Å
Zr ×2 at 0.0000 0.0000 0.0000
V ×16 at 0.0725 0.2763 0.7520
V ×2 at 0.0000 0.0000 0.5000
Ge ×4 at 0.5000 0.0000 0.0000
Ge ×8 at 0.1709 0.8291 0.7315
Volume 230.8 Å³ per formula unit, formation energy -6.01 eV per formula unit

### ZrVGe
Space group I4/mmm (No. 139), 12 atoms in the conventional cell
Cell: a = 3.734 Å, c = 14.479 Å
Zr ×4 at 0.5000 0.5000 0.1767
V ×4 at 0.5000 0.0000 0.5000
Ge ×4 at 0.0000 0.0000 0.1272
Volume 50.5 Å³ per formula unit, formation energy -2.25 eV per formula unit

### WGe2
Space group I4/mmm (No. 139), 6 atoms in the conventional cell
Cell: a = 3.312 Å, c = 8.178 Å
Ge ×4 at 0.5000 0.5000 0.8375
W ×2 at 0.5000 0.5000 0.5000
Volume 44.8 Å³ per formula unit, formation energy 0.11 eV per formula unit

### W5Ge3
Space group I4/mcm (No. 140), 32 atoms in the conventional cell
Cell: a = 9.788 Å, c = 5.023 Å
Ge ×8 at 0.6693 0.1693 0.0000
Ge ×4 at 0.0000 0.0000 0.7500
W ×16 at 0.2291 0.0748 0.0000
W ×4 at 0.5000 0.0000 0.7500
Volume 120.3 Å³ per formula unit, formation energy 1.24 eV per formula unit

### WGe2
Space group Pnma (No. 62), 12 atoms in the conventional cell
Cell: a = 6.367 Å, b = 3.454 Å, c = 8.518 Å
Ge ×4 at 0.3661 0.2500 0.9593
Ge ×4 at 0.4372 0.2500 0.3679
W ×4 at 0.7508 0.2500 0.8292
Volume 46.8 Å³ per formula unit, formation energy 0.05 eV per formula unit

### Y5Ge3
Space group P6_3/mcm (No. 193), 16 atoms in the conventional cell
Cell: a = 8.450 Å, c = 6.376 Å
Y ×6 at 0.0000 0.7584 0.7500
Y ×4 at 0.3333 0.6667 0.5000
Ge ×6 at 0.3946 0.0000 0.7500
Volume 197.1 Å³ per formula unit, formation energy -7.51 eV per formula unit

### Y5Ge4
Space group Pnma (No. 62), 36 atoms in the conventional cell
Cell: a = 7.618 Å, b = 14.618 Å, c = 7.668 Å
Y ×4 at 0.7808 0.7500 0.0015
Y ×8 at 0.3842 0.1168 0.6606
Y ×8 at 0.0359 0.1023 0.3247
Ge ×4 at 0.3400 0.2500 0.3638
Ge ×4 at 0.0879 0.2500 0.6185
Ge ×8 at 0.2242 0.0448 0.9720
Volume 213.5 Å³ per formula unit, formation energy -8.89 eV per formula unit